Relaxed crystal structures (computed, from a machine-learned potential, ±0.05 eV per atom)

### BaTaB
Space group P4/mmm (No. 123), 3 atoms in the conventional cell
Cell: a = 3.248 Å, c = 6.024 Å
Ba ×1; neighbours 2 B at 3.01 Å, 8 Ba at 3.25–4.59 Å, 8 Ta at 3.79 Å
Ta ×1; neighbours 4 B at 2.30 Å, 4 Ta at 3.25 Å, 8 Ba at 3.79 Å
B ×1; neighbours 4 Ta at 2.30 Å, 2 Ba at 3.01 Å
Volume 63.6 Å³ per formula unit, formation energy 0.67 eV per formula unit

### Be4B
Space group P4/nmm (No. 129), 10 atoms in the conventional cell
Cell: a = 3.344 Å, c = 6.988 Å
Be ×2; neighbours 4 B at 2.05 Å, 6 Be at 2.13–2.36 Å
Be ×2; neighbours 12 Be at 2.08–2.38 Å, 1 B at 2.17 Å
Be ×4; neighbours 2 B at 1.92 Å, 9 Be at 2.08–2.36 Å
B ×2; neighbours 9 Be at 1.92–2.17 Å
Volume 39.1 Å³ per formula unit, formation energy -0.10 eV per formula unit

### BeB2
Space group P6/mmm (No. 191), 3 atoms in the conventional cell
Cell: a = 2.925 Å, c = 2.884 Å
Be ×1; neighbours 12 B at 2.22 Å
B ×2; neighbours 3 B at 1.69 Å, 6 Be at 2.22 Å
Volume 21.4 Å³ per formula unit, formation energy 0.34 eV per formula unit

### CaBeB2O5
Space group P2_1/c (No. 14), 36 atoms in the conventional cell
Cell: a = 5.174 Å, b = 3.699 Å, c = 17.098 Å, β = 99.61 °
Ca ×4; neighbours 9 O at 2.32–2.90 Å
Be ×4; neighbours 4 O at 1.60–1.64 Å
B ×4; neighbours 4 O at 1.45–1.48 Å
B ×4; neighbours 3 O at 1.35–1.40 Å
O ×4; neighbours 2 B at 1.40–1.48 Å, 2 Ca at 2.45–2.59 Å
O ×4; neighbours 1 B at 1.37 Å, 1 Be at 1.60 Å, 2 Ca at 2.36–2.59 Å
O ×4; neighbours 2 B at 1.48 Å, 1 Be at 1.64 Å
O ×4; neighbours 1 B at 1.35 Å, 4 Ca at 2.32–2.90 Å
O ×4; neighbours 1 B at 1.45 Å, 2 Be at 1.61 Å, 1 Ca at 2.50 Å
Volume 80.7 Å³ per formula unit, formation energy -27.80 eV per formula unit

Relaxed crystal structures (±0.7 kcal/mol per atom)

CsNa2Be6B5O15
Space group C2 (No. 5), 58 atoms in the conventional cell
Cell: a = 13.833 Å, b = 4.403 Å, c = 10.821 Å, β = 103.20 °
Cs ×2 at 0.5000 0.0138 0.0000; neighbours 12 O at 3.19–3.97 Å
Na ×4 at 0.8139 0.0360 0.4588; neighbours 7 O at 2.34–2.66 Å
Be ×4 at 0.7426 0.5398 0.0776; neighbours 4 O at 1.57–1.66 Å
Be ×4 at 0.8579 0.5428 0.2980; neighbours 4 O at 1.61–1.64 Å
Be ×4 at 0.9876 0.0423 0.3654; neighbours 4 O at 1.52–1.67 Å
B ×4 at 0.6660 0.5273 0.2755; neighbours 3 O at 1.35–1.41 Å
B ×4 at 0.8383 0.0414 0.1641; neighbours 3 O at 1.36 Å
B ×2 at 0.0000 0.5485 0.5000; neighbours 3 O at 1.36 Å
O ×4 at 0.8368 0.7313 0.1650; neighbours 1 B at 1.37 Å, 2 Be at 1.63–1.66 Å, 1 Cs at 3.32 Å
O ×4 at 0.7882 0.1986 0.0607; neighbours 1 B at 1.36 Å, 2 Be at 1.62–1.66 Å, 2 Cs at 3.44–3.97 Å
O ×4 at 0.7615 0.5352 0.3573; neighbours 1 B at 1.41 Å, 1 Be at 1.61 Å, 3 Na at 2.45–2.50 Å
O ×2 at 0.0000 0.2389 0.5000; neighbours 1 B at 1.36 Å, 2 Be at 1.67 Å, 2 Na at 2.66 Å
O ×4 at 0.9462 0.7065 0.3989; neighbours 1 B at 1.36 Å, 2 Be at 1.61–1.66 Å, 1 Na at 2.53 Å
O ×4 at 0.8906 0.1959 0.2687; neighbours 1 B at 1.38 Å, 2 Be at 1.64 Å, 1 Na at 2.62 Å, 1 Cs at 3.84 Å
O ×4 at 0.6545 0.5255 0.1472; neighbours 1 B at 1.36 Å, 1 Be at 1.57 Å, 2 Cs at 3.19–3.26 Å
O ×4 at 0.5890 0.5210 0.3332; neighbours 1 B at 1.35 Å, 1 Be at 1.52 Å, 1 Na at 2.34 Å
Volume 320.8 Å³ per formula unit, formation energy -1907 kcal/mol

---

KBe2BO3F2
Space group R-3c (No. 167), 54 atoms in the conventional cell
Cell: a = 4.412 Å, c = 36.822 Å
K ×6 at 0.3333 0.6667 0.1667; neighbours 6 F at 2.73 Å, 6 O at 3.43 Å
Be ×12 at 0.0000 0.0000 0.0990; neighbours 1 F at 1.52 Å, 3 O at 1.63 Å
B ×6 at 0.6667 0.3333 0.0833; neighbours 3 O at 1.37 Å
O ×18 at 0.9764 0.6431 0.0833; neighbours 1 B at 1.37 Å, 2 Be at 1.63 Å, 2 K at 3.43 Å
F ×12 at 0.0000 0.0000 0.1401; neighbours 1 Be at 1.52 Å, 3 K at 2.73 Å
Volume 103.5 Å³ per formula unit, formation energy -655 kcal/mol

---

NaBe2BO3F2
Space group C2 (No. 5), 72 atoms in the conventional cell
Cell: a = 12.523 Å, b = 8.648 Å, c = 7.559 Å, β = 113.76 °
Na ×2 at 0.5000 0.3070 0.0000; neighbours 4 F at 2.27–2.37 Å
Na ×2 at 0.5000 0.1633 0.5000; neighbours 4 F at 2.22–2.28 Å, 2 O at 3.04 Å
Na ×2 at 0.5000 0.9001 0.0000; neighbours 4 F at 2.27–2.34 Å, 2 O at 2.84 Å
Na ×2 at 0.5000 0.7665 0.5000; neighbours 4 F at 2.26 Å, 2 O at 3.03 Å
Be ×4 at 0.7234 0.9282 0.8042; neighbours 1 F at 1.51 Å, 3 O at 1.61–1.63 Å
Be ×4 at 0.1881 0.8974 0.8005; neighbours 1 F at 1.52 Å, 3 O at 1.61–1.66 Å
Be ×4 at 0.1802 0.1763 0.2985; neighbours 1 F at 1.52 Å, 3 O at 1.63–1.66 Å
Be ×4 at 0.2836 0.1455 0.6957; neighbours 1 F at 1.51 Å, 3 O at 1.62 Å
B ×4 at 0.7898 0.9088 0.5254; neighbours 3 O at 1.37 Å
B ×4 at 0.2256 0.1670 0.9842; neighbours 3 O at 1.36 Å
O ×4 at 0.2797 0.7490 0.8647; neighbours 1 B at 1.37 Å, 2 Be at 1.63–1.66 Å, 1 Na at 2.84 Å
O ×4 at 0.2674 0.2525 0.5091; neighbours 1 B at 1.38 Å, 2 Be at 1.63–1.66 Å, 1 Na at 3.04 Å
O ×4 at 0.2626 0.7431 0.1656; neighbours 1 B at 1.37 Å, 2 Be at 1.62 Å, 1 Na at 3.03 Å
O ×4 at 0.2048 0.9889 0.6268; neighbours 1 B at 1.37 Å, 2 Be at 1.62–1.63 Å
O ×4 at 0.1989 0.9876 0.3111; neighbours 1 B at 1.37 Å, 2 Be at 1.63–1.65 Å
O ×4 at 0.7753 0.0098 0.0138; neighbours 1 B at 1.36 Å, 2 Be at 1.61 Å
F ×4 at 0.5893 0.1035 0.1925; neighbours 1 Be at 1.51 Å, 2 Na at 2.27 Å
F ×4 at 0.4351 0.3366 0.2523; neighbours 1 Be at 1.52 Å, 2 Na at 2.28–2.37 Å
F ×4 at 0.5966 0.9674 0.6858; neighbours 1 Be at 1.51 Å, 2 Na at 2.22–2.26 Å
F ×4 at 0.4453 0.7219 0.7462; neighbours 1 Be at 1.52 Å, 2 Na at 2.26–2.34 Å
Volume 93.6 Å³ per formula unit, formation energy -645 kcal/mol